Relaxed crystal structures (calculated, ±0.7 kcal/mol per atom)

### MgFe8O8F8
Space group P1 (No. 1), 25 atoms in the conventional cell
Cell: a = 4.956 Å, b = 5.045 Å, c = 11.625 Å, α = 90.00 °, β = 89.41 °, γ = 83.36 °
Mg ×1 at 0.5193 0.9512 0.2569; neighbours 3 F at 1.93–2.03 Å, 3 O at 1.93–2.35 Å
Fe ×1 at 0.9669 0.0539 0.9975; neighbours 3 O at 1.89–1.99 Å, 3 F at 1.96–2.24 Å
Fe ×1 at 0.0633 0.9655 0.7498; neighbours 3 O at 1.89–1.98 Å, 3 F at 1.94–2.26 Å
Fe ×1 at 0.0038 0.0686 0.5035; neighbours 3 O at 1.90–1.93 Å, 3 F at 2.03–2.29 Å
Fe ×1 at 0.0334 0.9735 0.2484; neighbours 3 O at 1.97–2.01 Å, 3 F at 2.06–2.14 Å
Fe ×1 at 0.5986 0.5919 0.8722; neighbours 3 O at 1.84–1.94 Å, 2 F at 2.01–2.10 Å
Fe ×1 at 0.4417 0.4505 0.3846; neighbours 3 O at 1.94–2.01 Å, 2 F at 2.03–2.19 Å
Fe ×1 at 0.4141 0.4379 0.1096; neighbours 3 O at 1.85–1.91 Å, 2 F at 1.96–2.17 Å
Fe ×1 at 0.4540 0.4308 0.6307; neighbours 3 O at 1.85–1.93 Å, 2 F at 2.04–2.06 Å
O ×1 at 0.2074 0.1809 0.6300; neighbours 3 Fe at 1.85–1.95 Å
O ×1 at 0.2251 0.1379 0.3723; neighbours 3 Fe at 1.93–2.01 Å, 1 Mg at 2.11 Å
O ×1 at 0.2149 0.1515 0.1198; neighbours 3 Fe at 1.85–2.00 Å, 1 Mg at 2.35 Å
O ×1 at 0.3454 0.6804 0.7525; neighbours 3 Fe at 1.89–1.93 Å
O ×1 at 0.3127 0.6510 0.2420; neighbours 3 Fe at 1.91–2.01 Å, 1 Mg at 1.93 Å
O ×1 at 0.6969 0.3504 0.9991; neighbours 3 Fe at 1.89–1.94 Å
O ×1 at 0.6942 0.3271 0.5050; neighbours 3 Fe at 1.90–1.94 Å
O ×1 at 0.8343 0.8474 0.8757; neighbours 3 Fe at 1.84–1.98 Å
F ×1 at 0.1985 0.1786 0.8764; neighbours 2 Fe at 1.96–1.99 Å
F ×1 at 0.2880 0.7034 0.9933; neighbours 3 Fe at 1.96–2.24 Å
F ×1 at 0.2582 0.6843 0.5118; neighbours 3 Fe at 2.03–2.19 Å
F ×1 at 0.7353 0.3175 0.7535; neighbours 3 Fe at 2.01–2.26 Å
F ×1 at 0.6920 0.2729 0.2414; neighbours 1 Mg at 1.93 Å, 3 Fe at 2.14–2.19 Å
F ×1 at 0.8347 0.8570 0.6275; neighbours 2 Fe at 1.94–2.03 Å
F ×1 at 0.7847 0.8346 0.3722; neighbours 1 Mg at 1.93 Å, 2 Fe at 2.06–2.29 Å
F ×1 at 0.7797 0.8457 0.1246; neighbours 1 Mg at 2.03 Å, 2 Fe at 2.07 Å
Volume 288.7 Å³ per formula unit, formation energy -1201 kcal/mol

### MgFe6O6F6
Space group P2/m (No. 10), 19 atoms in the conventional cell
Cell: a = 4.901 Å, b = 3.009 Å, c = 14.019 Å, β = 90.20 °
Mg ×1 at 0.0000 0.0000 0.0000; neighbours 2 F at 1.90 Å, 4 O at 2.08 Å
Fe ×1 at 0.5000 0.0000 0.0000; neighbours 4 O at 2.09 Å, 2 F at 2.29 Å
Fe ×2 at 0.5506 0.0000 0.3423; neighbours 2 O at 1.85–2.00 Å, 4 F at 2.03–2.07 Å
Fe ×2 at 0.0993 0.5000 0.1878; neighbours 3 O at 1.86–2.01 Å, 3 F at 2.05–2.25 Å
Fe ×1 at 0.0000 0.5000 0.5000; neighbours 4 O at 1.97 Å, 2 F at 2.13 Å
O ×2 at 0.7519 0.5000 0.9457; neighbours 3 Fe at 2.01–2.09 Å, 2 Mg at 2.08 Å
O ×2 at 0.7331 0.0000 0.7606; neighbours 3 Fe at 1.86–2.00 Å
O ×2 at 0.8226 0.0000 0.4340; neighbours 3 Fe at 1.85–1.97 Å
F ×2 at 0.7537 0.5000 0.2699; neighbours 3 Fe at 2.05–2.07 Å
F ×2 at 0.6688 0.5000 0.5980; neighbours 3 Fe at 2.03–2.13 Å
F ×2 at 0.8180 0.0000 0.1198; neighbours 1 Mg at 1.90 Å, 3 Fe at 2.25–2.29 Å
Volume 206.8 Å³ per formula unit, formation energy -924 kcal/mol

### MgFe6O10F2
Space group P1 (No. 1), 19 atoms in the conventional cell
Cell: a = 5.594 Å, b = 5.754 Å, c = 7.521 Å, α = 107.20 °, β = 99.61 °, γ = 111.75 °
Mg ×1 at 0.9972 0.9710 0.5145; neighbours 2 F at 1.94–1.99 Å, 4 O at 1.99–2.22 Å
Fe ×1 at 0.6744 0.4501 0.1270; neighbours 5 O at 1.82–1.92 Å
Fe ×1 at 0.3599 0.0052 0.3168; neighbours 5 O at 1.88–2.10 Å, 1 F at 2.05 Å
Fe ×1 at 0.6286 0.0414 0.7011; neighbours 4 O at 1.81–2.04 Å, 2 F at 2.16–2.25 Å
Fe ×1 at 0.3037 0.5688 0.8770; neighbours 5 O at 1.86–2.01 Å
Fe ×1 at 0.0353 0.4440 0.4602; neighbours 5 O at 1.88–1.99 Å
Fe ×1 at 0.9956 0.0105 0.0186; neighbours 5 O at 1.94–2.00 Å, 1 F at 2.07 Å
O ×1 at 0.0287 0.6757 0.3156; neighbours 3 Fe at 1.92–2.10 Å, 1 Mg at 1.99 Å
O ×1 at 0.3523 0.7039 0.6712; neighbours 3 Fe at 1.90–1.94 Å
O ×1 at 0.2308 0.8276 0.0428; neighbours 3 Fe at 1.86–1.98 Å
O ×1 at 0.7697 0.1912 0.9715; neighbours 3 Fe at 1.85–1.96 Å
O ×1 at 0.4010 0.1492 0.5882; neighbours 2 Fe at 1.81–1.90 Å, 1 Mg at 2.00 Å
O ×1 at 0.0904 0.1602 0.3016; neighbours 3 Fe at 1.88–2.02 Å, 1 Mg at 2.22 Å
O ×1 at 0.9639 0.2997 0.6651; neighbours 3 Fe at 1.97–2.04 Å, 1 Mg at 1.99 Å
O ×1 at 0.6501 0.3074 0.3190; neighbours 3 Fe at 1.86–1.97 Å
O ×1 at 0.3114 0.3162 0.0112; neighbours 3 Fe at 1.82–2.01 Å
O ×1 at 0.6901 0.6803 0.9993; neighbours 3 Fe at 1.84–1.97 Å
F ×1 at 0.8917 0.8481 0.7161; neighbours 1 Mg at 1.94 Å, 2 Fe at 2.07–2.16 Å
F ×1 at 0.6014 0.8315 0.3891; neighbours 1 Mg at 1.99 Å, 2 Fe at 2.05–2.25 Å
Volume 204.1 Å³ per formula unit, formation energy -782 kcal/mol

### MgFe8O14F2
Space group P1 (No. 1), 25 atoms in the conventional cell
Cell: a = 5.590 Å, b = 7.100 Å, c = 7.482 Å, α = 82.77 °, β = 71.38 °, γ = 71.71 °
Mg ×1 at 0.3732 0.6314 0.8760; neighbours 5 O at 1.97–2.10 Å, 1 F at 2.03 Å
Fe ×1 at 0.8550 0.7440 0.6948; neighbours 4 O at 1.86–2.04 Å, 1 F at 2.07 Å
Fe ×1 at 0.4379 0.0040 0.5355; neighbours 5 O at 1.84–1.98 Å
Fe ×1 at 0.2593 0.7514 0.2592; neighbours 5 O at 1.79–2.00 Å, 1 F at 2.03 Å
Fe ×1 at 0.7567 0.2219 0.7343; neighbours 5 O at 1.81–1.89 Å, 1 F at 2.34 Å
Fe ×1 at 0.5117 0.4740 0.4985; neighbours 6 O at 1.80–2.23 Å
Fe ×1 at 0.9996 0.0250 0.0067; neighbours 5 O at 1.91–2.25 Å, 1 F at 2.01 Å
Fe ×1 at 0.3335 0.2272 0.1967; neighbours 5 O at 1.89–2.01 Å
Fe ×1 at 0.9222 0.5240 0.0733; neighbours 4 O at 1.83–1.94 Å, 1 F at 2.11 Å
O ×1 at 0.3443 0.8522 0.0241; neighbours 2 Fe at 1.79–1.97 Å, 1 Mg at 1.97 Å
O ×1 at 0.9820 0.7463 0.9030; neighbours 3 Fe at 1.91–2.25 Å, 1 Mg at 2.03 Å
O ×1 at 0.5409 0.7369 0.6151; neighbours 3 Fe at 1.88–2.23 Å, 1 Mg at 2.04 Å
O ×1 at 0.3072 0.9746 0.3463; neighbours 3 Fe at 1.85–2.01 Å
O ×1 at 0.1642 0.6417 0.5035; neighbours 3 Fe at 1.86–1.92 Å
O ×1 at 0.4208 0.3895 0.7442; neighbours 2 Fe at 1.82–1.86 Å, 1 Mg at 1.99 Å
O ×1 at 0.0966 0.0938 0.7342; neighbours 3 Fe at 1.83–1.98 Å
O ×1 at 0.6101 0.5831 0.2625; neighbours 3 Fe at 1.82–1.96 Å
O ×1 at 0.8421 0.3455 0.5059; neighbours 2 Fe at 1.80 Å
O ×1 at 0.6872 0.0100 0.6492; neighbours 3 Fe at 1.86–1.89 Å
O ×1 at 0.2237 0.5229 0.1499; neighbours 3 Fe at 1.94–2.01 Å, 1 Mg at 2.10 Å
O ×1 at 0.4417 0.2452 0.4145; neighbours 3 Fe at 1.84–2.00 Å
O ×1 at 0.0572 0.2454 0.0906; neighbours 3 Fe at 1.89–1.91 Å
O ×1 at 0.6483 0.1604 0.9937; neighbours 3 Fe at 1.88–1.92 Å
F ×1 at 0.7591 0.5061 0.8602; neighbours 1 Mg at 2.03 Å, 3 Fe at 2.07–2.34 Å
F ×1 at 0.8831 0.8991 0.2632; neighbours 2 Fe at 2.01–2.03 Å
Volume 267.1 Å³ per formula unit, formation energy -949 kcal/mol

### MgFe6O10F2
Space group P1 (No. 1), 19 atoms in the conventional cell
Cell: a = 5.614 Å, b = 5.812 Å, c = 7.399 Å, α = 106.95 °, β = 97.51 °, γ = 113.87 °
Mg ×1 at 0.3453 0.5136 0.3222; neighbours 1 F at 1.94 Å, 5 O at 1.95–2.17 Å
Fe ×1 at 0.3389 0.4469 0.7966; neighbours 5 O at 1.88–2.01 Å
Fe ×1 at 0.6456 0.0283 0.6700; neighbours 5 O at 1.81–1.94 Å, 1 F at 2.25 Å
Fe ×1 at 0.3321 0.0081 0.3425; neighbours 5 O at 1.91–1.99 Å, 1 F at 2.09 Å
Fe ×1 at 0.7045 0.4134 0.1060; neighbours 5 O at 1.89–2.09 Å
Fe ×1 at 0.9628 0.5425 0.5317; neighbours 4 O at 1.90–2.02 Å, 1 F at 1.91 Å
Fe ×1 at 0.9968 0.9768 0.9914; neighbours 4 O at 1.71–1.96 Å, 2 F at 2.02–2.11 Å
O ×1 at 0.3649 0.6707 0.6318; neighbours 3 Fe at 1.94–2.02 Å, 1 Mg at 2.17 Å
O ×1 at 0.0533 0.6401 0.3063; neighbours 3 Fe at 1.94–1.99 Å, 1 Mg at 2.05 Å
O ×1 at 0.7498 0.1268 0.9418; neighbours 3 Fe at 1.86–1.96 Å
O ×1 at 0.3955 0.1726 0.6298; neighbours 3 Fe at 1.88–1.98 Å
O ×1 at 0.2264 0.8681 0.0513; neighbours 2 Fe at 1.71–1.98 Å
O ×1 at 0.6002 0.8988 0.4075; neighbours 2 Fe at 1.81–1.91 Å, 1 Mg at 1.95 Å
O ×1 at 0.6061 0.3578 0.3458; neighbours 3 Fe at 1.93–2.00 Å, 1 Mg at 2.02 Å
O ×1 at 0.9556 0.3379 0.6920; neighbours 3 Fe at 1.87–1.95 Å
O ×1 at 0.2957 0.3191 0.0213; neighbours 3 Fe at 1.94–2.09 Å, 1 Mg at 2.10 Å
O ×1 at 0.7066 0.6627 0.9783; neighbours 3 Fe at 1.86–1.96 Å
F ×1 at 0.0629 0.1648 0.2975; neighbours 1 Mg at 1.94 Å, 2 Fe at 2.09–2.11 Å
F ×1 at 0.9191 0.8364 0.6954; neighbours 3 Fe at 1.91–2.25 Å
Volume 202.5 Å³ per formula unit, formation energy -770 kcal/mol

### MgFe6O6F6
Space group Pm (No. 6), 19 atoms in the conventional cell
Cell: a = 5.067 Å, b = 3.136 Å, c = 13.922 Å, β = 97.99 °
Mg ×1 at 0.1552 0.5000 0.6676; neighbours 5 F at 1.98–2.00 Å, 1 O at 1.98 Å
Fe ×1 at 0.1248 0.0000 0.0001; neighbours 3 O at 1.95–1.98 Å, 3 F at 2.11–2.17 Å
Fe ×1 at 0.5902 0.5000 0.8979; neighbours 3 O at 1.82 Å, 1 F at 2.11 Å
Fe ×1 at 0.6710 0.0000 0.6536; neighbours 4 F at 1.98–2.24 Å, 2 O at 2.00 Å
Fe ×1 at 0.7251 0.5000 0.4486; neighbours 3 O at 1.84–1.89 Å, 1 F at 1.93 Å
Fe ×1 at 0.2406 0.0000 0.3054; neighbours 4 O at 1.91–2.03 Å, 2 F at 2.31 Å
Fe ×1 at 0.6934 0.5000 0.1837; neighbours 3 O at 1.94 Å, 3 F at 2.09–2.15 Å
O ×1 at 0.2675 0.5000 0.9415; neighbours 3 Fe at 1.82–1.95 Å
O ×1 at 0.7792 0.0000 0.9137; neighbours 3 Fe at 1.83–1.98 Å
O ×1 at 0.8030 0.5000 0.5854; neighbours 3 Fe at 1.89–2.00 Å, 1 Mg at 1.98 Å
O ×1 at 0.5421 0.0000 0.4176; neighbours 3 Fe at 1.84–2.03 Å
O ×1 at 0.3927 0.5000 0.2570; neighbours 3 Fe at 1.91–1.95 Å
O ×1 at 0.8829 0.0000 0.2391; neighbours 3 Fe at 1.92–1.94 Å
F ×1 at 0.0347 0.0000 0.7387; neighbours 2 Mg at 2.00 Å, 1 Fe at 2.05 Å
F ×1 at 0.5137 0.5000 0.7452; neighbours 1 Mg at 1.98 Å, 3 Fe at 2.11–2.24 Å
F ×1 at 0.2873 0.0000 0.5995; neighbours 1 Fe at 1.98 Å, 2 Mg at 2.00 Å
F ×1 at 0.0632 0.5000 0.4002; neighbours 3 Fe at 1.93–2.31 Å
F ×1 at 0.4772 0.0000 0.1008; neighbours 3 Fe at 2.11–2.15 Å
F ×1 at 0.9413 0.5000 0.0757; neighbours 3 Fe at 2.09–2.17 Å
Volume 219.1 Å³ per formula unit, formation energy -945 kcal/mol

### MgFe10O9F11
Space group P1 (No. 1), 31 atoms in the conventional cell
Cell: a = 4.723 Å, b = 4.833 Å, c = 15.160 Å, α = 89.58 °, β = 89.69 °, γ = 85.02 °
Mg ×1 at 0.9910 0.4745 0.2009; neighbours 4 F at 1.88–2.02 Å, 2 O at 1.96–2.04 Å
Fe ×1 at 0.9833 0.0141 0.9934; neighbours 2 O at 1.92 Å, 4 F at 2.10–2.36 Å
Fe ×1 at 0.9935 0.0131 0.7988; neighbours 2 O at 1.91 Å, 4 F at 2.00–2.04 Å
Fe ×1 at 0.9897 0.0228 0.5978; neighbours 2 O at 1.90–1.93 Å, 4 F at 2.01–2.03 Å
Fe ×1 at 0.0413 0.9926 0.3978; neighbours 2 O at 1.91–2.04 Å, 4 F at 2.01–2.37 Å
Fe ×1 at 0.0707 0.9675 0.2041; neighbours 2 O at 1.91–1.97 Å, 4 F at 2.07–2.19 Å
Fe ×1 at 0.4913 0.5107 0.8910; neighbours 4 O at 1.94–2.04 Å, 2 F at 2.09 Å
Fe ×1 at 0.4873 0.5328 0.5129; neighbours 3 O at 1.86–1.93 Å, 3 F at 2.11–2.30 Å
Fe ×1 at 0.4941 0.5152 0.7014; neighbours 4 O at 1.94–2.01 Å, 2 F at 2.17 Å
Fe ×1 at 0.4603 0.4733 0.3107; neighbours 3 O at 1.84–1.99 Å, 3 F at 1.98–2.29 Å
Fe ×1 at 0.4810 0.5233 0.0784; neighbours 3 O at 1.82–1.99 Å, 2 F at 2.09–2.12 Å
O ×1 at 0.1833 0.2216 0.2957; neighbours 3 Fe at 1.88–2.04 Å, 1 Mg at 2.04 Å
O ×1 at 0.2949 0.7273 0.9921; neighbours 3 Fe at 1.82–2.04 Å
O ×1 at 0.2895 0.7172 0.7962; neighbours 3 Fe at 1.91–1.95 Å
O ×1 at 0.2896 0.7256 0.6032; neighbours 3 Fe at 1.86–2.00 Å
O ×1 at 0.3300 0.6898 0.4045; neighbours 3 Fe at 1.84–1.93 Å
O ×1 at 0.3464 0.6549 0.1969; neighbours 3 Fe at 1.91–1.99 Å, 1 Mg at 1.96 Å
O ×1 at 0.6777 0.3043 0.9957; neighbours 3 Fe at 1.84–2.03 Å
O ×1 at 0.6950 0.3106 0.7962; neighbours 3 Fe at 1.92–1.94 Å
O ×1 at 0.6965 0.3176 0.6001; neighbours 3 Fe at 1.90–2.01 Å
F ×1 at 0.1889 0.2193 0.8911; neighbours 3 Fe at 2.00–2.11 Å
F ×1 at 0.1859 0.2080 0.6978; neighbours 3 Fe at 2.03–2.17 Å
F ×1 at 0.2007 0.2165 0.5035; neighbours 3 Fe at 2.01–2.13 Å
F ×1 at 0.1736 0.2365 0.1034; neighbours 1 Mg at 2.02 Å, 3 Fe at 2.08–2.23 Å
F ×1 at 0.6986 0.2700 0.4008; neighbours 3 Fe at 1.98–2.30 Å
F ×1 at 0.7017 0.2311 0.2001; neighbours 1 Mg at 1.88 Å, 2 Fe at 2.07–2.29 Å
F ×1 at 0.7897 0.8082 0.8912; neighbours 3 Fe at 2.00–2.10 Å
F ×1 at 0.8063 0.8126 0.5027; neighbours 3 Fe at 2.01–2.16 Å
F ×1 at 0.7985 0.8280 0.6978; neighbours 3 Fe at 2.03–2.17 Å
F ×1 at 0.8305 0.7392 0.1103; neighbours 1 Mg at 1.98 Å, 3 Fe at 2.09–2.36 Å
F ×1 at 0.8253 0.7219 0.2920; neighbours 1 Mg at 1.95 Å, 3 Fe at 2.17–2.37 Å
Volume 344.7 Å³ per formula unit, formation energy -1496 kcal/mol

### MgFe6O8F4
Space group P1 (No. 1), 19 atoms in the conventional cell
Cell: a = 5.042 Å, b = 5.080 Å, c = 8.762 Å, α = 87.71 °, β = 88.09 °, γ = 76.64 °
Mg ×1 at 0.0590 0.4548 0.9814; neighbours 3 F at 1.91–2.39 Å, 3 O at 1.91–2.13 Å
Fe ×1 at 0.9464 0.9772 0.9998; neighbours 3 O at 1.87–2.00 Å, 3 F at 1.95–2.20 Å
Fe ×1 at 0.9957 0.0057 0.6683; neighbours 4 O at 1.90–2.16 Å, 2 F at 1.93–2.08 Å
Fe ×1 at 0.0336 0.0437 0.3566; neighbours 3 O at 1.86–1.91 Å, 2 F at 1.99–2.05 Å
Fe ×1 at 0.5574 0.5811 0.8203; neighbours 5 O at 1.86–2.08 Å
Fe ×1 at 0.5272 0.5444 0.1842; neighbours 4 O at 1.86–2.05 Å, 1 F at 2.00 Å
Fe ×1 at 0.4275 0.4314 0.5109; neighbours 5 O at 1.89–2.04 Å
O ×1 at 0.1835 0.1989 0.5112; neighbours 3 Fe at 1.86–2.00 Å
O ×1 at 0.2948 0.6949 0.0069; neighbours 1 Mg at 1.91 Å, 3 Fe at 2.00–2.08 Å
O ×1 at 0.2974 0.7000 0.6710; neighbours 3 Fe at 1.86–1.98 Å
O ×1 at 0.2901 0.7059 0.3388; neighbours 3 Fe at 1.86–2.04 Å
O ×1 at 0.7162 0.3258 0.0037; neighbours 3 Fe at 1.88–2.08 Å, 1 Mg at 1.99 Å
O ×1 at 0.6878 0.3018 0.6777; neighbours 3 Fe at 1.90–1.99 Å
O ×1 at 0.6876 0.2903 0.3352; neighbours 3 Fe at 1.88–2.03 Å
O ×1 at 0.8296 0.7844 0.8478; neighbours 3 Fe at 1.87–2.16 Å, 1 Mg at 2.13 Å
F ×1 at 0.1701 0.1642 0.8445; neighbours 1 Mg at 1.91 Å, 2 Fe at 2.08 Å
F ×1 at 0.1649 0.1829 0.1522; neighbours 1 Mg at 2.00 Å, 2 Fe at 2.05–2.20 Å
F ×1 at 0.8082 0.7640 0.1611; neighbours 2 Fe at 1.95–2.00 Å, 1 Mg at 2.39 Å
F ×1 at 0.8371 0.8483 0.5070; neighbours 2 Fe at 1.93–1.99 Å
Volume 218.1 Å³ per formula unit, formation energy -859 kcal/mol